Relaxed crystal structures (calculated, ±0.05 eV per atom)

EuAu2In
Space group Fm-3m (No. 225), 16 atoms in the conventional cell
Cell: a = 7.059 Å
Eu ×4 at 0.0000 0.0000 0.0000; neighbours 8 Au at 3.06 Å, 6 In at 3.53 Å
In ×4 at 0.0000 0.5000 0.0000; neighbours 8 Au at 3.06 Å, 6 Eu at 3.53 Å
Au ×8 at 0.2500 0.7500 0.7500; neighbours 4 In at 3.06 Å, 4 Eu at 3.06 Å
Volume 87.9 Å³ per formula unit, formation energy -2.10 eV per formula unit

EuAuIn
Space group Pnma (No. 62), 12 atoms in the conventional cell
Cell: a = 7.533 Å, b = 4.686 Å, c = 8.345 Å
Eu ×4 at 0.4763 0.7500 0.6836; neighbours 6 Au at 3.16–4.05 Å, 6 In at 3.34–3.50 Å, 6 Eu at 3.87–4.69 Å
In ×4 at 0.6563 0.2500 0.9338; neighbours 4 Au at 2.81–2.87 Å, 6 Eu at 3.34–3.50 Å, 2 In at 3.50 Å
Au ×4 at 0.7794 0.2500 0.6160; neighbours 4 In at 2.81–2.87 Å, 6 Eu at 3.16–4.05 Å
Volume 73.6 Å³ per formula unit, formation energy -2.14 eV per formula unit